## Crystal structures (calculated, ±0.9 kcal/mol per atom)

BaSr3Zr4Se12
Space group Pm (No. 6), 20 atoms in the conventional cell
Cell: a = 8.902 Å, b = 3.961 Å, c = 14.562 Å, β = 90.10 °
Ba ×1 at 0.9306 0.5000 0.1756
Sr ×1 at 0.4359 0.5000 0.3250
Sr ×1 at 0.0636 0.0000 0.8228
Sr ×1 at 0.5596 0.0000 0.6776
Zr ×1 at 0.6681 0.5000 0.9363
Zr ×1 at 0.1697 0.5000 0.5585
Zr ×1 at 0.3365 0.0000 0.0587
Zr ×1 at 0.8278 0.0000 0.4460
Se ×1 at 0.6589 0.5000 0.5162
Se ×1 at 0.1658 0.5000 0.9887
Se ×1 at 0.3387 0.0000 0.4883
Se ×1 at 0.8416 0.0000 0.0027
Se ×1 at 0.5303 0.5000 0.1061
Se ×1 at 0.0179 0.5000 0.3943
Se ×1 at 0.4757 0.0000 0.8900
Se ×1 at 0.9801 0.0000 0.6093
Se ×1 at 0.7909 0.5000 0.7775
Se ×1 at 0.2899 0.5000 0.7191
Se ×1 at 0.2190 0.0000 0.2194
Se ×1 at 0.6994 0.0000 0.2878
Volume 513.4 Å³ per formula unit, formation energy -866 kcal/mol

---

Ba2SrZr3Se9
Space group Pm (No. 6), 60 atoms in the conventional cell
Cell: a = 14.756 Å, b = 3.989 Å, c = 26.805 Å, β = 90.13 °
Ba ×1 at 0.3242 0.5000 0.5225
Ba ×1 at 0.3235 0.5000 0.8566
Ba ×1 at 0.8274 0.0000 0.3090
Ba ×1 at 0.8264 0.0000 0.6444
Ba ×1 at 0.8262 0.0000 0.9778
Ba ×1 at 0.6722 0.0000 0.1429
Ba ×1 at 0.6744 0.0000 0.4758
Ba ×1 at 0.6727 0.0000 0.8101
Sr ×1 at 0.1745 0.5000 0.0229
Sr ×1 at 0.1781 0.5000 0.3518
Sr ×1 at 0.1744 0.5000 0.6875
Sr ×1 at 0.3235 0.5000 0.1868
Zr ×1 at 0.9444 0.5000 0.1122
Zr ×1 at 0.9454 0.5000 0.4437
Zr ×1 at 0.9441 0.5000 0.7789
Zr ×1 at 0.5554 0.5000 0.2771
Zr ×1 at 0.5603 0.5000 0.6119
Zr ×1 at 0.5591 0.5000 0.9461
Zr ×1 at 0.0643 0.0000 0.2220
Zr ×1 at 0.0601 0.0000 0.5563
Zr ×1 at 0.0604 0.0000 0.8907
Zr ×1 at 0.4355 0.0000 0.0550
Zr ×1 at 0.4364 0.0000 0.3874
Zr ×1 at 0.4354 0.0000 0.7207
Se ×1 at 0.1107 0.5000 0.1584
Se ×1 at 0.1086 0.5000 0.4932
Se ×1 at 0.1084 0.5000 0.8274
Se ×1 at 0.3904 0.5000 0.3237
Se ×1 at 0.3914 0.5000 0.6563
Se ×1 at 0.3903 0.5000 0.9908
Se ×1 at 0.8962 0.0000 0.1763
Se ×1 at 0.8956 0.0000 0.5075
Se ×1 at 0.8948 0.0000 0.8428
Se ×1 at 0.6051 0.0000 0.0106
Se ×1 at 0.6041 0.0000 0.3410
Se ×1 at 0.6056 0.0000 0.6764
Se ×1 at 0.7876 0.5000 0.0711
Se ×1 at 0.7884 0.5000 0.4025
Se ×1 at 0.7873 0.5000 0.7378
Se ×1 at 0.7124 0.5000 0.2361
Se ×1 at 0.7157 0.5000 0.5700
Se ×1 at 0.7142 0.5000 0.9041
Se ×1 at 0.2223 0.0000 0.2619
Se ×1 at 0.2151 0.0000 0.5996
Se ×1 at 0.2150 0.0000 0.9344
Se ×1 at 0.2790 0.0000 0.0964
Se ×1 at 0.2778 0.0000 0.4260
Se ×1 at 0.2776 0.0000 0.7600
Se ×1 at 0.5005 0.5000 0.1123
Se ×1 at 0.5031 0.5000 0.4444
Se ×1 at 0.5013 0.5000 0.7781
Se ×1 at 0.9995 0.5000 0.2793
Se ×1 at 0.9945 0.5000 0.6133
Se ×1 at 0.9948 0.5000 0.9475
Se ×1 at 0.4866 0.0000 0.2205
Se ×1 at 0.4944 0.0000 0.5547
Se ×1 at 0.4932 0.0000 0.8890
Se ×1 at 0.0123 0.0000 0.0558
Se ×1 at 0.0151 0.0000 0.3879
Se ×1 at 0.0129 0.0000 0.7227
Volume 394.5 Å³ per formula unit, formation energy -659 kcal/mol

---

Ba3ThSe7
Space group Imm2 (No. 44), 22 atoms in the conventional cell
Cell: a = 5.781 Å, b = 12.401 Å, c = 9.506 Å
Ba ×4 at 0.5000 0.2604 0.8843
Ba ×2 at 0.0000 0.5000 0.0916
Th ×2 at 0.5000 0.5000 0.5002
Se ×4 at 0.5000 0.4043 0.2049
Se ×4 at 0.2940 0.5000 0.7908
Se ×4 at 0.0000 0.7664 0.0419
Se ×2 at 0.0000 0.5000 0.4388
Volume 340.7 Å³ per formula unit, formation energy -486 kcal/mol

---

BaTiSe3
Space group C222_1 (No. 20), 20 atoms in the conventional cell
Cell: a = 7.010 Å, b = 12.129 Å, c = 5.945 Å
Ba ×4 at 0.0000 0.3282 0.2500
Ti ×4 at 0.4516 0.5000 0.0000
Se ×8 at 0.7575 0.4169 0.7705
Se ×4 at 0.0000 0.1691 0.7500
Volume 126.4 Å³ per formula unit, formation energy -199 kcal/mol

* * *

## Crystal structure (±0.7 kcal/mol per atom)

### BaTm2Se4
Space group Pnma (No. 62), 28 atoms in the conventional cell
Cell: a = 12.593 Å, b = 4.146 Å, c = 14.921 Å
Ba ×4; neighbours 8 Se at 3.28–3.45 Å
Tm ×4; neighbours 6 Se at 2.79–2.84 Å
Tm ×4; neighbours 6 Se at 2.79–2.85 Å
Se ×4; neighbours 3 Tm at 2.79–2.84 Å, 2 Ba at 3.29 Å
Se ×4; neighbours 3 Tm at 2.84 Å, 2 Ba at 3.35 Å
Se ×4; neighbours 3 Tm at 2.82–2.84 Å, 2 Ba at 3.28 Å
Se ×4; neighbours 3 Tm at 2.79–2.82 Å, 2 Ba at 3.43–3.45 Å
Volume 194.8 Å³ per formula unit, formation energy -370 kcal/mol